# Crystal structures (calculated, from a machine-learned potential, ±5 kJ/mol per atom)

### BPN3H9
Space group P2_1/c (No. 14), 56 atoms in the conventional cell
Cell: a = 9.193 Å, b = 9.260 Å, c = 6.052 Å, β = 100.05 °
B ×4 at 0.7293 0.0439 0.0494; neighbours 3 H at 1.21 Å, 1 P at 1.90 Å
P ×4 at 0.7468 0.9523 0.3329; neighbours 3 N at 1.65 Å, 1 B at 1.90 Å
H ×4 at 0.8629 0.7383 0.3264; neighbours 1 N at 1.01 Å
H ×4 at 0.9787 0.8643 0.4471; neighbours 1 N at 1.02 Å
H ×4 at 0.7964 0.0511 0.6891; neighbours 1 N at 1.02 Å
H ×4 at 0.7528 0.1777 0.4907; neighbours 1 N at 1.01 Å
H ×4 at 0.5845 0.8054 0.4833; neighbours 1 N at 1.01 Å
H ×4 at 0.4990 0.9021 0.2586; neighbours 1 N at 1.01 Å
H ×4 at 0.6425 0.1422 0.0573; neighbours 1 B at 1.22 Å
H ×4 at 0.6805 0.9560 0.9077; neighbours 1 B at 1.21 Å
H ×4 at 0.8510 0.0876 0.0319; neighbours 1 B at 1.21 Å
N ×4 at 0.8726 0.8277 0.4249; neighbours 2 H at 1.01 Å, 1 P at 1.66 Å
N ×4 at 0.7960 0.0780 0.5264; neighbours 2 H at 1.01 Å, 1 P at 1.66 Å
N ×4 at 0.5946 0.8593 0.3410; neighbours 2 H at 1.01 Å, 1 P at 1.65 Å
Volume 126.8 Å³ per formula unit, formation energy -369 kJ/mol

### RbH18B6N4
Space group Pnnm (No. 58), 116 atoms in the conventional cell
Cell: a = 7.610 Å, b = 14.321 Å, c = 9.422 Å
Rb ×4 at 0.5000 0.5000 0.3011; neighbours 6 H at 2.98–3.09 Å, 6 N at 3.09–3.23 Å, 6 B at 3.54–3.59 Å
B ×4 at 0.0498 0.6153 0.0000; neighbours 1 H at 1.20 Å, 5 B at 1.77 Å
B ×4 at 0.2156 0.5280 0.0000; neighbours 1 H at 1.20 Å, 5 B at 1.77 Å, 2 Rb at 3.59 Å
B ×8 at 0.0816 0.5442 0.1520; neighbours 1 H at 1.20 Å, 5 B at 1.77 Å, 1 Rb at 3.54 Å
B ×8 at 0.8657 0.5705 0.0939; neighbours 1 H at 1.19 Å, 5 B at 1.77 Å, 1 Rb at 3.55 Å
H ×8 at 0.4478 0.7803 0.2314; neighbours 1 N at 1.02 Å
H ×8 at 0.3341 0.7037 0.1398; neighbours 1 N at 1.02 Å
H ×8 at 0.5488 0.7051 0.1299; neighbours 1 N at 1.01 Å
H ×4 at 0.1868 0.6392 0.5000; neighbours 1 N at 1.01 Å
H ×8 at 0.3572 0.6790 0.4127; neighbours 1 N at 1.02 Å
H ×4 at 0.8213 0.6522 0.5000; neighbours 1 N at 1.01 Å
H ×8 at 0.8692 0.5574 0.4135; neighbours 1 N at 1.02 Å
H ×4 at 0.0851 0.6967 0.0000; neighbours 1 B at 1.20 Å
H ×4 at 0.3682 0.5478 0.0000; neighbours 1 B at 1.20 Å, 2 Rb at 3.09 Å
H ×8 at 0.1384 0.5755 0.2603; neighbours 1 B at 1.20 Å, 1 Rb at 2.98 Å
H ×8 at 0.7715 0.6201 0.1617; neighbours 1 B at 1.19 Å, 1 Rb at 2.99 Å
N ×8 at 0.4458 0.7132 0.1969; neighbours 3 H at 1.01 Å, 1 Rb at 3.23 Å
N ×4 at 0.3198 0.6420 0.5000; neighbours 3 H at 1.01 Å, 2 Rb at 3.09 Å
N ×4 at 0.8040 0.5820 0.5000; neighbours 3 H at 1.01 Å, 2 Rb at 3.20 Å
Volume 256.7 Å³ per formula unit, formation energy -964 kJ/mol

### YH24B3N4
Space group Pna2_1 (No. 33), 128 atoms in the conventional cell
Cell: a = 11.356 Å, b = 7.402 Å, c = 13.015 Å
Y ×4 at 0.7900 0.0591 0.8103; neighbours 6 H at 2.30–2.41 Å, 4 N at 2.45–2.48 Å, 2 B at 2.50–2.52 Å
B ×4 at 0.9140 0.9145 0.9461; neighbours 4 H at 1.20–1.23 Å, 1 Y at 2.50 Å
B ×4 at 0.7526 0.3760 0.8723; neighbours 4 H at 1.20–1.24 Å, 1 Y at 2.52 Å
B ×4 at 0.0347 0.4611 0.1337; neighbours 4 H at 1.22 Å
H ×4 at 0.8456 0.6716 0.1212; neighbours 1 N at 1.02 Å
H ×4 at 0.7265 0.5820 0.0780; neighbours 1 N at 1.02 Å
H ×4 at 0.7224 0.7876 0.1217; neighbours 1 N at 1.02 Å
H ×4 at 0.9574 0.9553 0.2529; neighbours 1 N at 1.02 Å
H ×4 at 0.0214 0.1150 0.1870; neighbours 1 N at 1.02 Å
H ×4 at 0.0170 0.9087 0.1425; neighbours 1 N at 1.02 Å
H ×4 at 0.9289 0.5612 0.4388; neighbours 1 N at 1.02 Å
H ×4 at 0.9187 0.3552 0.4019; neighbours 1 N at 1.02 Å
H ×4 at 0.9691 0.5031 0.3223; neighbours 1 N at 1.02 Å
H ×4 at 0.2874 0.3169 0.2731; neighbours 1 N at 1.02 Å
H ×4 at 0.3469 0.1962 0.1804; neighbours 1 N at 1.02 Å
H ×4 at 0.2118 0.2748 0.1717; neighbours 1 N at 1.02 Å
H ×4 at 0.9795 0.8413 0.0053; neighbours 1 B at 1.20 Å
H ×4 at 0.9015 0.8209 0.8688; neighbours 1 B at 1.23 Å, 1 Y at 2.30 Å
H ×4 at 0.8154 0.9421 0.9813; neighbours 1 B at 1.23 Å, 1 Y at 2.41 Å
H ×4 at 0.9517 0.0629 0.9178; neighbours 1 B at 1.23 Å, 1 Y at 2.31 Å
H ×4 at 0.7564 0.2685 0.9441; neighbours 1 B at 1.23 Å, 1 Y at 2.36 Å
H ×4 at 0.6745 0.3221 0.8141; neighbours 1 B at 1.23 Å, 1 Y at 2.35 Å
H ×4 at 0.7362 0.5283 0.9007; neighbours 1 B at 1.20 Å
H ×4 at 0.8457 0.3603 0.8239; neighbours 1 B at 1.24 Å, 1 Y at 2.32 Å
H ×4 at 0.0388 0.3608 0.2083; neighbours 1 B at 1.22 Å
H ×4 at 0.0087 0.6122 0.1643; neighbours 1 B at 1.22 Å
H ×4 at 0.1319 0.4661 0.0932; neighbours 1 B at 1.22 Å
H ×4 at 0.9614 0.4065 0.0722; neighbours 1 B at 1.22 Å
N ×4 at 0.7574 0.6630 0.1351; neighbours 3 H at 1.02 Å, 1 Y at 2.46 Å
N ×4 at 0.0282 0.9824 0.2076; neighbours 3 H at 1.02 Å, 1 Y at 2.48 Å
N ×4 at 0.9061 0.4841 0.3771; neighbours 3 H at 1.02 Å, 1 Y at 2.45 Å
N ×4 at 0.2712 0.2179 0.2208; neighbours 3 H at 1.02 Å, 1 Y at 2.46 Å
Volume 273.5 Å³ per formula unit, formation energy -1088 kJ/mol

### YH27B3N5
Space group P6_3 (No. 173), 72 atoms in the conventional cell
Cell: a = 9.043 Å, c = 9.550 Å
Y ×2 at 0.3333 0.6667 0.2817; neighbours 3 H at 2.38 Å, 5 N at 2.39–2.51 Å, 3 B at 3.12 Å
B ×6 at 0.9781 0.3344 0.3079; neighbours 4 H at 1.21–1.24 Å, 1 Y at 3.12 Å
H ×6 at 0.0671 0.7089 0.1189; neighbours 1 N at 1.02 Å
H ×6 at 0.9630 0.5800 0.2475; neighbours 1 N at 1.01 Å
H ×6 at 0.0733 0.7865 0.2721; neighbours 1 N at 1.02 Å
H ×6 at 0.2193 0.5822 0.9880; neighbours 1 N at 1.02 Å
H ×6 at 0.4406 0.7649 0.5866; neighbours 1 N at 1.02 Å
H ×6 at 0.9652 0.1989 0.3416; neighbours 1 B at 1.21 Å
H ×6 at 0.0808 0.4462 0.3889; neighbours 1 B at 1.24 Å, 1 Y at 2.38 Å
H ×6 at 0.0305 0.3727 0.1876; neighbours 1 B at 1.22 Å
H ×6 at 0.8431 0.3320 0.3164; neighbours 1 B at 1.21 Å
N ×6 at 0.0739 0.6872 0.2227; neighbours 3 H at 1.01 Å, 1 Y at 2.51 Å
N ×2 at 0.3333 0.6667 0.0319; neighbours 3 H at 1.02 Å, 1 Y at 2.39 Å
N ×2 at 0.3333 0.6667 0.5435; neighbours 3 H at 1.02 Å, 1 Y at 2.50 Å
Volume 338.2 Å³ per formula unit, formation energy -1139 kJ/mol

### NaBH4
Space group P4_2/nmc (No. 137), 12 atoms in the conventional cell, origin choice 2
Cell: a = 4.281 Å, c = 5.777 Å
Na ×2 at 0.7500 0.2500 0.2500; neighbours 12 H at 2.40–2.53 Å, 6 B at 2.89–3.03 Å
B ×2 at 0.7500 0.2500 0.7500; neighbours 4 H at 1.22 Å, 6 Na at 2.89–3.03 Å
H ×8 at 0.5173 0.2500 0.6289; neighbours 1 B at 1.22 Å, 3 Na at 2.40–2.53 Å
Volume 52.9 Å³ per formula unit, formation energy -217 kJ/mol
Same arrangement of atoms: KBH4

### NaBH4
Space group Pnma (No. 62), 24 atoms in the conventional cell
Cell: a = 8.180 Å, b = 4.311 Å, c = 5.991 Å
Na ×4 at 0.6332 0.2500 0.7640; neighbours 12 H at 2.35–2.66 Å, 6 B at 2.92–3.03 Å
B ×4 at 0.1072 0.2500 0.2346; neighbours 4 H at 1.22 Å, 6 Na at 2.92–3.03 Å
H ×4 at 0.9801 0.2500 0.1285; neighbours 1 B at 1.22 Å, 3 Na at 2.48–2.66 Å
H ×4 at 0.2237 0.2500 0.1082; neighbours 1 B at 1.22 Å, 3 Na at 2.35–2.57 Å
H ×8 at 0.8859 0.9796 0.6473; neighbours 1 B at 1.22 Å, 3 Na at 2.39–2.51 Å
Volume 52.8 Å³ per formula unit, formation energy -216 kJ/mol

* * *

# Crystal structures (±0.05 eV/atom)

NaB6H6
Space group P2_1/c (No. 14), 52 atoms in the conventional cell
Cell: a = 6.903 Å, b = 10.443 Å, c = 9.242 Å, β = 131.76 °
Na ×4 at 0.1133 0.1875 0.9788; neighbours 8 H at 2.25–2.90 Å, 7 B at 2.82–2.94 Å
B ×4 at 0.4175 0.3452 0.9325; neighbours 1 H at 1.20 Å, 5 B at 1.77 Å, 1 Na at 2.92 Å
B ×4 at 0.7918 0.5271 0.2205; neighbours 1 H at 1.20 Å, 5 B at 1.77 Å, 2 Na at 2.92 Å
B ×4 at 0.7410 0.3986 0.0727; neighbours 1 H at 1.19 Å, 5 B at 1.77 Å, 1 Na at 2.94 Å
B ×4 at 0.2668 0.4406 0.9934; neighbours 1 H at 1.19 Å, 5 B at 1.77 Å, 1 Na at 2.82 Å
B ×4 at 0.5967 0.3947 0.1756; neighbours 1 H at 1.19 Å, 5 B at 1.77 Å, 1 Na at 2.83 Å
B ×4 at 0.4988 0.5522 0.1726; neighbours 1 H at 1.19 Å, 5 B at 1.77 Å, 1 Na at 2.84 Å
H ×4 at 0.6629 0.3204 0.2995; neighbours 1 B at 1.19 Å, 1 Na at 2.36 Å
H ×4 at 0.4930 0.5874 0.2927; neighbours 1 B at 1.19 Å, 1 Na at 2.30 Å
H ×4 at 0.0994 0.4021 0.9878; neighbours 1 B at 1.19 Å, 1 Na at 2.25 Å
H ×4 at 0.9120 0.3269 0.1257; neighbours 1 B at 1.19 Å, 2 Na at 2.56–2.90 Å
H ×4 at 0.3611 0.2356 0.8841; neighbours 1 B at 1.20 Å, 1 Na at 2.44 Å
H ×4 at 0.0020 0.5465 0.3761; neighbours 1 B at 1.20 Å, 2 Na at 2.45–2.55 Å
Volume 124.2 Å³ per formula unit, formation energy -0.334 eV/atom

---

NaB3H8
Space group Pmn2_1 (No. 31), 24 atoms in the conventional cell
Cell: a = 7.629 Å, b = 5.765 Å, c = 4.440 Å
Na ×2 at 0.5000 0.0671 0.5946; neighbours 11 H at 2.28–2.89 Å, 7 B at 3.00–3.11 Å
B ×4 at 0.3832 0.7475 0.0895; neighbours 3 H at 1.20–1.26 Å, 2 B at 1.78 Å, 3 Na at 3.00–3.11 Å
B ×2 at 0.5000 0.4947 0.2027; neighbours 4 H at 1.20–1.43 Å, 2 B at 1.78 Å, 1 Na at 3.02 Å
H ×4 at 0.3264 0.7719 0.8390; neighbours 1 B at 1.20 Å, 2 Na at 2.41–2.89 Å
H ×4 at 0.3182 0.8716 0.2769; neighbours 1 B at 1.20 Å, 2 Na at 2.28–2.58 Å
H ×4 at 0.3198 0.5530 0.1595; neighbours 2 B at 1.26–1.43 Å
H ×2 at 0.5000 0.4613 0.4694; neighbours 1 B at 1.20 Å, 1 Na at 2.34 Å
H ×2 at 0.5000 0.3236 0.0469; neighbours 1 B at 1.20 Å, 2 Na at 2.49–2.85 Å
Volume 97.6 Å³ per formula unit, formation energy -0.195 eV/atom

---

NaBH4
Space group P-1 (No. 2), 24 atoms in the conventional cell
Cell: a = 4.316 Å, b = 6.917 Å, c = 7.676 Å, α = 89.99 °, β = 78.01 °, γ = 89.77 °
Na ×2 at 0.3994 0.4433 0.7699; neighbours 10 H at 2.29–2.68 Å, 5 B at 2.78–2.99 Å
Na ×2 at 0.8989 0.0562 0.2705; neighbours 10 H at 2.28–2.67 Å, 5 B at 2.78–2.99 Å
B ×2 at 0.1889 0.7432 0.0495; neighbours 4 H at 1.22 Å, 5 Na at 2.78–2.99 Å
B ×2 at 0.6910 0.7563 0.5498; neighbours 4 H at 1.22 Å, 5 Na at 2.78–2.99 Å
H ×2 at 0.4253 0.6948 0.5510; neighbours 1 B at 1.22 Å, 3 Na at 2.41–2.60 Å
H ×2 at 0.1479 0.2520 0.6003; neighbours 1 B at 1.22 Å, 2 Na at 2.29–2.34 Å
H ×2 at 0.3493 0.7508 0.8993; neighbours 1 B at 1.22 Å, 2 Na at 2.28–2.34 Å
H ×2 at 0.0771 0.1943 0.9487; neighbours 1 B at 1.22 Å, 3 Na at 2.40–2.61 Å
H ×2 at 0.1791 0.3400 0.3530; neighbours 1 B at 1.22 Å, 2 Na at 2.40–2.46 Å
H ×2 at 0.6806 0.1609 0.8535; neighbours 1 B at 1.22 Å, 2 Na at 2.39–2.45 Å
H ×2 at 0.8323 0.4251 0.9009; neighbours 1 B at 1.22 Å, 3 Na at 2.30–2.68 Å
H ×2 at 0.3313 0.0752 0.4010; neighbours 1 B at 1.22 Å, 3 Na at 2.30–2.67 Å
Volume 56.0 Å³ per formula unit, formation energy -0.362 eV/atom

---

NaBH4
Space group P-43m (No. 215), 24 atoms in the conventional cell
Cell: a = 5.982 Å
Na ×1 at 0.0000 0.0000 0.0000; neighbours 12 H at 2.50 Å, 6 B at 2.99 Å
Na ×3 at 0.0000 0.5000 0.5000; neighbours 12 H at 2.49 Å, 6 B at 2.99 Å
B ×1 at 0.5000 0.5000 0.5000; neighbours 4 H at 1.22 Å, 6 Na at 2.99 Å
B ×3 at 0.0000 0.5000 0.0000; neighbours 4 H at 1.22 Å, 6 Na at 2.99 Å
H ×4 at 0.3821 0.3821 0.6179; neighbours 1 B at 1.22 Å, 3 Na at 2.49 Å
H ×12 at 0.6171 0.1174 0.8826; neighbours 1 B at 1.22 Å, 3 Na at 2.49 Å
Volume 53.5 Å³ per formula unit, formation energy -0.370 eV/atom

---

NaBH4
Space group P1 (No. 1), 12 atoms in the conventional cell
Cell: a = 4.339 Å, b = 4.396 Å, c = 7.194 Å, α = 98.63 °, β = 90.04 °, γ = 90.87 °
Na ×1 at 0.9991 0.0203 0.9057; neighbours 7 H at 2.22–2.38 Å, 3 B at 2.69–2.80 Å
Na ×1 at 0.9986 0.9803 0.3974; neighbours 9 H at 2.22–2.61 Å, 4 B at 2.60–2.83 Å
B ×1 at 0.0017 0.5584 0.6150; neighbours 4 H at 1.22 Å, 3 Na at 2.60–2.78 Å
B ×1 at 0.4986 0.9641 0.1431; neighbours 4 H at 1.22 Å, 4 Na at 2.79–2.83 Å
H ×1 at 0.7203 0.7955 0.1212; neighbours 1 B at 1.22 Å, 2 Na at 2.30–2.36 Å
H ×1 at 0.2724 0.7946 0.1205; neighbours 1 B at 1.22 Å, 2 Na at 2.30–2.36 Å
H ×1 at 0.2339 0.7091 0.6628; neighbours 1 B at 1.22 Å, 2 Na at 2.30–2.61 Å
H ×1 at 0.7678 0.7002 0.6600; neighbours 1 B at 1.22 Å, 2 Na at 2.31–2.60 Å
H ×1 at 0.0040 0.4923 0.4439; neighbours 1 B at 1.22 Å, 2 Na at 2.22 Å
H ×1 at 0.0018 0.3225 0.6849; neighbours 1 B at 1.22 Å, 2 Na at 2.22–2.37 Å
H ×1 at 0.5014 0.1451 0.0288; neighbours 1 B at 1.23 Å, 2 Na at 2.38 Å
H ×1 at 0.5003 0.1136 0.3007; neighbours 1 B at 1.22 Å, 2 Na at 2.38 Å
Volume 67.8 Å³ per formula unit, formation energy -0.334 eV/atom

---

NaB3H8
Space group Pmmn (No. 59), 24 atoms in the conventional cell, origin choice 2
Cell: a = 4.589 Å, b = 7.545 Å, c = 5.900 Å
Na ×2 at 0.2500 0.2500 0.9498; neighbours 10 H at 2.31–2.72 Å, 6 B at 3.05–3.12 Å
B ×2 at 0.7500 0.2500 0.5158; neighbours 4 H at 1.20–1.43 Å, 2 B at 1.78 Å
B ×4 at 0.2500 0.6317 0.7458; neighbours 3 H at 1.20–1.26 Å, 2 B at 1.78 Å, 3 Na at 3.05–3.12 Å
H ×4 at 0.2500 0.5673 0.5489; neighbours 2 B at 1.26–1.43 Å
H ×4 at 0.5276 0.2500 0.6216; neighbours 1 B at 1.20 Å, 1 Na at 2.32 Å
H ×8 at 0.9711 0.4309 0.1792; neighbours 1 B at 1.20 Å, 2 Na at 2.31–2.72 Å
Volume 102.1 Å³ per formula unit, formation energy -0.191 eV/atom